# ZMoClO4 (C2/m), Z = Sm, Eu, Gd, Tb, Dy, Ho, Er and Tm (calculated, ±0.7 kcal/mol per atom)

- SmMoClO4: a 10.311 Å, b 7.349 Å, c 6.890 Å, β 106.6 °, volume per formula unit 125.1 Å³, formation energy from the elements -427 kcal/mol
- EuMoClO4: a 10.290 Å, b 7.317 Å, c 6.872 Å, β 106.7 °, volume per formula unit 123.9 Å³, formation energy from the elements -406 kcal/mol
- GdMoClO4: a 10.260 Å, b 7.285 Å, c 6.847 Å, β 106.8 °, volume per formula unit 122.5 Å³, formation energy from the elements -427 kcal/mol
- TbMoClO4: a 10.220 Å, b 7.252 Å, c 6.825 Å, β 106.9 °, volume per formula unit 121.0 Å³, formation energy from the elements -429 kcal/mol
- DyMoClO4: a 10.181 Å, b 7.237 Å, c 6.815 Å, β 107.0 °, volume per formula unit 120.1 Å³, formation energy from the elements -430 kcal/mol
- HoMoClO4: a 10.152 Å, b 7.214 Å, c 6.795 Å, β 107.0 °, volume per formula unit 118.9 Å³, formation energy from the elements -431 kcal/mol
- ErMoClO4: a 10.120 Å, b 7.190 Å, c 6.778 Å, β 107.1 °, volume per formula unit 117.9 Å³, formation energy from the elements -431 kcal/mol
- TmMoClO4: a 10.099 Å, b 7.161 Å, c 6.765 Å, β 107.2 °, volume per formula unit 116.8 Å³, formation energy from the elements -429 kcal/mol